Crystal structures (computed, ±1.2 kcal/mol per atom)

Nb2CrMo2
Space group Fmm2 (No. 42), 20 atoms in the conventional cell
Cell: a = 3.156 Å, b = 4.483 Å, c = 22.241 Å
Nb ×4 at 0.0000 0.0000 0.7980; neighbours 10 Nb at 2.74–3.31 Å, 4 Mo at 2.79–3.22 Å
Nb ×4 at 0.5000 0.0000 0.9077; neighbours 4 Cr at 2.67–3.11 Å, 10 Nb at 2.74–3.31 Å
Cr ×4 at 0.5000 0.0000 0.5044; neighbours 4 Mo at 2.57–3.02 Å, 4 Nb at 2.67–3.11 Å, 6 Cr at 2.74–3.16 Å
Mo ×4 at 0.0000 0.0000 0.5957; neighbours 4 Cr at 2.57–3.02 Å, 10 Mo at 2.70–3.16 Å
Mo ×4 at 0.5000 0.0000 0.6943; neighbours 10 Mo at 2.70–3.16 Å, 4 Nb at 2.79–3.22 Å
Volume 78.7 Å³ per formula unit, formation energy 3 kcal/mol

Cr8Mo17Ni50
Space group P1 (No. 1), 75 atoms in the conventional cell
Cell: a = 9.223 Å, b = 9.832 Å, c = 11.144 Å, α = 91.52 °, β = 113.76 °, γ = 105.35 °
Cr: neighbours 0 to 1 Cr at 2.44 Å, 10 Ni at 2.47–2.60 Å, 1 to 3 Mo at 2.49–3.66 Å
Ni: neighbours 1 to 5 Mo at 2.50–2.62 Å, 7 Ni at 2.49–2.60 Å, 0 to 4 Cr at 2.47–2.60 Å
Mo: neighbours 0 to 3 Cr at 2.49–3.66 Å, 10 Ni at 2.50–2.62 Å, 1 to 4 Mo at 2.56–3.67 Å
Volume 881.7 Å³ per formula unit, formation energy −78 kcal/mol

Crystal structure (±0.03 eV per atom)

### Sr2CrMoO6
Space group Fm-3m (No. 225), 40 atoms in the conventional cell
Cell: a = 7.784 Å
Sr ×8 at 0.7500 0.7500 0.7500; neighbours 12 O at 2.75 Å
Cr ×4 at 0.5000 0.0000 0.5000; neighbours 6 O at 1.95 Å
Mo ×4 at 0.0000 0.0000 0.5000; neighbours 6 O at 1.94 Å
O ×24 at 0.7494 0.0000 0.0000; neighbours 1 Mo at 1.94 Å, 1 Cr at 1.95 Å, 4 Sr at 2.75 Å
Volume 117.9 Å³ per formula unit, formation energy −27.49 eV per formula unit